Crystal structures (calculated, ±1.2 kcal/mol per atom)

### BaCu2Te2
Space group Pnma (No. 62), 20 atoms in the conventional cell
Cell: a = 10.032 Å, b = 4.426 Å, c = 11.419 Å
Ba ×4 at 0.7571 0.2500 0.6788
Cu ×4 at 0.0739 0.7500 0.0445
Cu ×4 at 0.9431 0.2500 0.3890
Te ×4 at 0.8376 0.7500 0.4637
Te ×4 at 0.5229 0.2500 0.3290
Volume 126.8 Å³ per formula unit, formation energy -111 kcal/mol

### BaDy
Space group P-6m2 (No. 187), 2 atoms in the conventional cell
Cell: a = 3.842 Å, c = 6.412 Å
Ba ×1 at 0.3333 0.6667 0.5000
Dy ×1 at 0.0000 0.0000 0.0000
Volume 81.9 Å³ per formula unit, formation energy 14 kcal/mol

### Ba3Dy
Space group P6_3/mmc (No. 194), 8 atoms in the conventional cell
Cell: a = 8.340 Å, c = 6.710 Å
Ba ×6 at 0.3428 0.1714 0.7500
Dy ×2 at 0.6667 0.3333 0.2500
Volume 202.1 Å³ per formula unit, formation energy 22 kcal/mol